Crystal structures (computed, ±0.05 eV/atom)

### V2MnRe
Space group P2/m (No. 10), 4 atoms in the conventional cell
Cell: a = 2.607 Å, b = 4.151 Å, c = 4.910 Å, β = 99.38 °
Mn ×1 at 0.5000 0.0000 0.5000; neighbours 8 V at 2.54–2.97 Å, 4 Re at 2.59–2.96 Å, 2 Mn at 2.61 Å
V ×2 at 0.7486 0.5000 0.2541; neighbours 4 Mn at 2.54–2.97 Å, 6 V at 2.55–3.00 Å, 4 Re at 2.56–2.98 Å
Re ×1 at 0.0000 0.0000 0.0000; neighbours 8 V at 2.56–2.98 Å, 4 Mn at 2.59–2.96 Å, 2 Re at 2.61 Å
Volume 52.4 Å³ per formula unit, formation energy -0.176 eV/atom

### MnRh
Space group Pm-3m (No. 221), 2 atoms in the conventional cell
Cell: a = 3.025 Å
Mn ×1 at 0.5000 0.5000 0.5000; neighbours 8 Rh at 2.62 Å, 6 Mn at 3.03 Å
Rh ×1 at 0.0000 0.0000 0.0000; neighbours 8 Mn at 2.62 Å, 6 Rh at 3.03 Å
Volume 27.7 Å³ per formula unit, formation energy -0.340 eV/atom
Same arrangement of atoms: ScAg, HfOs, MnIr, FeAl

### Mn3Rh
Space group Pm-3m (No. 221), 4 atoms in the conventional cell
Cell: a = 3.802 Å
Mn ×3 at 0.5000 0.0000 0.0000; neighbours 4 Rh at 2.69 Å, 8 Mn at 2.69 Å
Rh ×1 at 0.5000 0.5000 0.5000; neighbours 12 Mn at 2.69 Å
Volume 55.0 Å³ per formula unit, formation energy -0.143 eV/atom
Same arrangement of atoms: CsSr3, Na3Ca, IrPt3, Zn3P

### MnRhSb
Space group F-43m (No. 216), 12 atoms in the conventional cell
Cell: a = 6.077 Å
Mn ×4 at 0.5000 0.0000 0.5000; neighbours 4 Rh at 2.63 Å, 6 Sb at 3.04 Å
Sb ×4 at 0.5000 0.5000 0.5000; neighbours 4 Rh at 2.63 Å, 6 Mn at 3.04 Å
Rh ×4 at 0.2500 0.2500 0.2500; neighbours 4 Sb at 2.63 Å, 4 Mn at 2.63 Å
Volume 56.1 Å³ per formula unit, formation energy -0.403 eV/atom
Same arrangement of atoms: TiPdSn, LiBSi, NaZnAs, ZrNiBi

### MnRhSb
Space group F-43m (No. 216), 12 atoms in the conventional cell
Cell: a = 6.103 Å
Mn ×4 at 0.2500 0.7500 0.7500; neighbours 4 Sb at 2.64 Å, 6 Rh at 3.05 Å
Sb ×4 at 0.5000 0.5000 0.0000; neighbours 4 Rh at 2.64 Å, 4 Mn at 2.64 Å
Rh ×4 at 0.7500 0.7500 0.7500; neighbours 4 Sb at 2.64 Å, 6 Mn at 3.05 Å
Volume 56.8 Å³ per formula unit, formation energy -0.088 eV/atom
Same arrangement of atoms: TiRhSn, LiMgP, LiCaAs, IrBiTe

### MnRhSb
Space group F-43m (No. 216), 12 atoms in the conventional cell
Cell: a = 5.985 Å
Mn ×4 at 0.2500 0.7500 0.7500; neighbours 4 Rh at 2.59 Å, 4 Sb at 2.59 Å
Sb ×4 at 0.0000 0.0000 0.0000; neighbours 4 Mn at 2.59 Å, 6 Rh at 2.99 Å
Rh ×4 at 0.0000 0.5000 0.0000; neighbours 4 Mn at 2.59 Å, 6 Sb at 2.99 Å
Volume 53.6 Å³ per formula unit, formation energy -0.036 eV/atom
Same arrangement of atoms: ZrAuIn, NbPtGa, BeAlB, HfNiSn

### MnRh2Sb
Space group P4/mmm (No. 123), 4 atoms in the conventional cell
Cell: a = 3.239 Å, c = 5.932 Å
Mn ×1 at 0.0000 0.0000 0.0000; neighbours 8 Rh at 2.73 Å, 2 Sb at 2.97 Å, 4 Mn at 3.24 Å
Sb ×1 at 0.0000 0.0000 0.5000; neighbours 8 Rh at 2.73 Å, 2 Mn at 2.97 Å, 4 Sb at 3.24 Å
Rh ×2 at 0.5000 0.5000 0.7499; neighbours 4 Sb at 2.73 Å, 4 Mn at 2.73 Å, 6 Rh at 2.97–3.24 Å
Volume 62.2 Å³ per formula unit, formation energy -0.325 eV/atom
Same arrangement of atoms: TiCo2Al, Co2NiGa, NbCo2Sn, TiNi2Zn

### MnRhSi
Space group Pnma (No. 62), 12 atoms in the conventional cell
Cell: a = 6.102 Å, b = 3.816 Å, c = 7.144 Å
Mn ×4 at 0.9742 0.7500 0.3198; neighbours 5 Si at 2.64–2.68 Å, 6 Rh at 2.83–2.87 Å, 4 Mn at 3.21 Å
Si ×4 at 0.7743 0.2500 0.1221; neighbours 4 Rh at 2.35–2.39 Å, 5 Mn at 2.64–2.68 Å
Rh ×4 at 0.1605 0.2500 0.0642; neighbours 4 Si at 2.35–2.39 Å, 6 Mn at 2.83–2.87 Å, 2 Rh at 2.88 Å
Volume 41.6 Å³ per formula unit, formation energy -0.643 eV/atom